Crystal structure (calculated, from a machine-learned potential, ±0.05 eV per atom)

Ca10Cu19Al2
Space group P6/mmm (No. 191), 93 atoms in the conventional cell
Cell: a = 14.805 Å, c = 9.016 Å
Ca ×2 at 0.0000 0.0000 0.2136
Ca ×6 at 0.0000 0.6220 0.0000
Ca ×12 at 0.4157 0.2079 0.2093
Ca ×4 at 0.6667 0.3333 0.3145
Ca ×6 at 0.2630 0.1315 0.5000
Al ×6 at 0.2070 0.6035 0.0000
Cu ×12 at 0.4927 0.3305 0.5000
Cu ×6 at 0.2101 0.1050 0.0000
Cu ×12 at 0.1006 0.5503 0.2522
Cu ×3 at 0.0000 0.5000 0.5000
Cu ×12 at 0.0000 0.7910 0.2158
Cu ×12 at 0.0000 0.6441 0.3535
Volume 570.4 Å³ per formula unit, formation energy -3.26 eV per formula unit